Crystal structures (calculated, machine-learned potential, ±0.05 eV per atom)

Cr9In7S24
Space group Cm (No. 8), 80 atoms in the conventional cell
Cell: a = 12.478 Å, b = 21.782 Å, c = 7.197 Å, β = 124.74 °
Cr ×4 at 0.7845 0.1665 0.8638; neighbours 6 S at 2.38–2.46 Å
Cr ×4 at 0.5445 0.0867 0.3866; neighbours 6 S at 2.37–2.47 Å
Cr ×4 at 0.7849 0.1653 0.3773; neighbours 6 S at 2.37–2.48 Å
Cr ×4 at 0.5433 0.4174 0.3721; neighbours 6 S at 2.38–2.44 Å
Cr ×2 at 0.7877 0.5000 0.3785; neighbours 6 S at 2.38–2.46 Å
In ×4 at 0.6672 0.3329 0.0009; neighbours 4 S at 2.44 Å
In ×4 at 0.0524 0.2586 0.3890; neighbours 6 S at 2.52–2.68 Å
In ×2 at 0.1662 0.5000 0.9988; neighbours 4 S at 2.43–2.45 Å
In ×2 at 0.4127 0.5000 0.7451; neighbours 4 S at 2.42–2.45 Å
In ×2 at 0.3010 0.0000 0.8560; neighbours 6 S at 2.51–2.64 Å
S ×4 at 0.0533 0.3403 0.6384; neighbours 2 Cr at 2.37 Å, 1 In at 2.52 Å
S ×4 at 0.2988 0.2604 0.6327; neighbours 2 Cr at 2.38 Å, 1 In at 2.53 Å
S ×4 at 0.0539 0.3419 0.1469; neighbours 2 Cr at 2.37 Å, 1 In at 2.52 Å
S ×4 at 0.2950 0.2616 0.1312; neighbours 2 Cr at 2.43 Å, 2 In at 2.44–2.68 Å
S ×4 at 0.7767 0.0916 0.6152; neighbours 3 Cr at 2.38 Å, 1 In at 2.43 Å
S ×2 at 0.5441 0.5000 0.5951; neighbours 2 Cr at 2.41 Å, 2 In at 2.42–2.64 Å
S ×4 at 0.0254 0.1615 0.5866; neighbours 2 Cr at 2.40–2.47 Å, 2 In at 2.45–2.67 Å
S ×4 at 0.8062 0.0913 0.1388; neighbours 3 Cr at 2.44–2.48 Å, 1 In at 2.45 Å
S ×4 at 0.2748 0.0815 0.5860; neighbours 2 Cr at 2.38 Å, 1 In at 2.51 Å
S ×4 at 0.0231 0.1633 0.1286; neighbours 2 Cr at 2.39–2.46 Å, 2 In at 2.44–2.68 Å
S ×2 at 0.0534 0.0000 0.1590; neighbours 3 Cr at 2.40 Å, 1 In at 2.45 Å
S ×2 at 0.0248 0.5000 0.5868; neighbours 1 In at 2.44 Å, 3 Cr at 2.44–2.47 Å
S ×4 at 0.8084 0.4238 0.1491; neighbours 2 Cr at 2.43–2.46 Å, 2 In at 2.45–2.64 Å
S ×2 at 0.0455 0.5000 0.1701; neighbours 2 In at 2.43–2.56 Å, 2 Cr at 2.45 Å
Volume 803.8 Å³ per formula unit, formation energy -33.40 eV per formula unit

Mg3Si4
Space group P1 (No. 1), 14 atoms in the conventional cell
Cell: a = 4.923 Å, b = 7.361 Å, c = 7.783 Å, α = 85.81 °, β = 72.44 °, γ = 76.47 °
Mg ×1 at 0.7193 0.8306 0.5942; neighbours 7 Si at 2.77–3.06 Å, 4 Mg at 3.02–3.44 Å
Mg ×1 at 0.3882 0.6589 0.4038; neighbours 7 Si at 2.68–3.12 Å, 5 Mg at 3.02–3.28 Å
Mg ×1 at 0.6072 0.8045 0.0016; neighbours 6 Si at 2.69–3.02 Å, 3 Mg at 3.05–3.18 Å
Mg ×1 at 0.5710 0.1427 0.2337; neighbours 5 Si at 2.63–2.90 Å, 4 Mg at 3.02–3.45 Å
Mg ×1 at 0.9439 0.3795 0.4343; neighbours 8 Si at 2.72–3.04 Å, 4 Mg at 3.08–3.44 Å
Mg ×1 at 0.0954 0.2601 0.9751; neighbours 6 Si at 2.76–2.98 Å, 2 Mg at 3.02–3.45 Å
Si ×1 at 0.3570 0.4776 0.1215; neighbours 2 Si at 2.37–2.38 Å, 5 Mg at 2.64–2.92 Å
Si ×1 at 0.0974 0.0015 0.2652; neighbours 2 Si at 2.44–2.49 Å, 7 Mg at 2.63–3.06 Å
Si ×1 at 0.0923 0.5505 0.7286; neighbours 3 Si at 2.41–2.62 Å, 5 Mg at 2.68–3.04 Å
Si ×1 at 0.5859 0.4981 0.8082; neighbours 3 Si at 2.37–2.62 Å, 3 Mg at 2.84–2.98 Å
Si ×1 at 0.9345 0.7217 0.2301; neighbours 2 Si at 2.38–2.44 Å, 5 Mg at 2.69–2.88 Å
Si ×1 at 0.4357 0.2706 0.5957; neighbours 3 Si at 2.41–2.51 Å, 5 Mg at 2.72–3.12 Å
Si ×1 at 0.1839 0.0244 0.5607; neighbours 3 Si at 2.42–2.49 Å, 5 Mg at 2.77–2.91 Å
Si ×1 at 0.7350 0.1258 0.8007; neighbours 2 Si at 2.42–2.51 Å, 4 Mg at 2.82–2.98 Å
Volume 130.7 Å³ per formula unit, formation energy 0.88 eV per formula unit


Crystal structure (±0.03 eV/atom)

TlCu4Se3
Space group P4/mmm (No. 123), 8 atoms in the conventional cell
Cell: a = 3.913 Å, c = 9.886 Å
Tl ×1 at 0.5000 0.5000 0.5000
Cu ×4 at 0.5000 0.0000 0.1620
Se ×2 at 0.0000 0.0000 0.3065
Se ×1 at 0.5000 0.5000 0.0000
Volume 151.4 Å³ per formula unit, formation energy -0.277 eV/atom